Crystal structures (computed, machine-learned potential, ±0.05 eV per atom)

MgNi2Fe3SbP6O24
Space group R3 (No. 146), 111 atoms in the conventional cell
Cell: a = 8.581 Å, c = 20.816 Å
Mg ×3 at 0.6667 0.3333 0.9572; neighbours 6 O at 2.01–2.15 Å
Fe ×3 at 0.6667 0.3333 0.2001; neighbours 6 O at 2.04–2.14 Å, 1 Fe at 2.48 Å
Fe ×3 at 0.6667 0.3333 0.0808; neighbours 6 O at 2.08 Å, 1 Fe at 2.48 Å
Fe ×3 at 0.6667 0.3333 0.6806; neighbours 6 O at 1.91–2.06 Å
Ni ×3 at 0.6667 0.3333 0.3286; neighbours 6 O at 2.10–2.18 Å
Ni ×3 at 0.6667 0.3333 0.8238; neighbours 6 O at 2.12 Å
Sb ×3 at 0.6667 0.3333 0.4744; neighbours 6 O at 1.91–2.00 Å
P ×9 at 0.3392 0.3745 0.9129; neighbours 4 O at 1.50–1.57 Å
P ×9 at 0.6983 0.6946 0.7461; neighbours 4 O at 1.52–1.59 Å
O ×9 at 0.6742 0.5320 0.0218; neighbours 1 P at 1.52 Å, 1 Fe at 2.08 Å, 1 Mg at 2.15 Å
O ×9 at 0.1681 0.1966 0.9285; neighbours 1 P at 1.53 Å, 1 Fe at 2.04 Å, 1 Ni at 2.10 Å
O ×9 at 0.6378 0.1247 0.5176; neighbours 1 P at 1.57 Å, 1 Sb at 1.91 Å
O ×9 at 0.4949 0.3461 0.8949; neighbours 1 P at 1.52 Å, 1 Mg at 2.01 Å, 1 Ni at 2.13 Å
O ×9 at 0.8029 0.7986 0.8052; neighbours 1 P at 1.52 Å, 2 Fe at 2.09–2.14 Å
O ×9 at 0.5058 0.6773 0.7410; neighbours 1 P at 1.59 Å, 1 Sb at 2.00 Å, 1 Ni at 2.18 Å
O ×9 at 0.6646 0.5035 0.7502; neighbours 1 P at 1.52 Å, 1 Fe at 2.06 Å, 1 Ni at 2.12 Å
O ×9 at 0.4556 0.2858 0.6343; neighbours 1 P at 1.50 Å, 1 Fe at 1.91 Å
Volume 442.4 Å³ per formula unit, formation energy -79.62 eV per formula unit
Same arrangement of atoms: MgCo2Fe3SbP6O24

BeCo2O4
Space group Fd-3m (No. 227), 56 atoms in the conventional cell, origin choice 2
Cell: a = 7.653 Å
Be ×8 at 0.8750 0.8750 0.3750; neighbours 4 O at 1.69 Å
Co ×16 at 0.7500 0.7500 0.0000; neighbours 6 O at 1.89 Å
O ×32 at 0.7529 0.4971 0.4971; neighbours 1 Be at 1.69 Å, 3 Co at 1.89 Å
Volume 56.0 Å³ per formula unit, formation energy -12.75 eV per formula unit
Same arrangement of atoms: ZnTi2O4, CuCr2Se4, HgAl2Se4, CdTm2S4

Na2FeCPO7
Space group P1 (No. 1), 48 atoms in the conventional cell
Cell: a = 8.240 Å, b = 8.253 Å, c = 8.754 Å, α = 85.50 °, β = 86.39 °, γ = 77.81 °
Na ×1 at 0.5227 0.2387 0.0793; neighbours 6 O at 2.35–2.87 Å
Na ×1 at 0.9835 0.7913 0.0856; neighbours 7 O at 2.33–2.92 Å
Na ×1 at 0.1273 0.3859 0.2527; neighbours 7 O at 2.25–2.67 Å
Na ×1 at 0.3831 0.6392 0.2521; neighbours 7 O at 2.26–2.62 Å
Na ×1 at 0.6184 0.3750 0.7375; neighbours 7 O at 2.21–2.89 Å
Na ×1 at 0.1229 0.8743 0.7368; neighbours 7 O at 2.23–2.87 Å
Na ×1 at 0.5275 0.7808 0.9234; neighbours 8 O at 2.28–2.97 Å
Na ×1 at 0.9834 0.2262 0.9388; neighbours 7 O at 2.31–2.71 Å
Fe ×1 at 0.2437 0.0221 0.3449; neighbours 6 O at 1.93–2.13 Å
Fe ×1 at 0.7420 0.5232 0.3432; neighbours 6 O at 1.93–2.11 Å
Fe ×1 at 0.7533 0.9669 0.6478; neighbours 6 O at 1.91–2.14 Å
Fe ×1 at 0.2496 0.4665 0.6645; neighbours 6 O at 1.93–2.14 Å
P ×1 at 0.5161 0.2389 0.4284; neighbours 4 O at 1.53 Å
P ×1 at 0.0291 0.7284 0.4220; neighbours 4 O at 1.52–1.55 Å
P ×1 at 0.9760 0.2599 0.5793; neighbours 4 O at 1.53 Å
P ×1 at 0.4777 0.7579 0.5727; neighbours 4 O at 1.52–1.54 Å
C ×1 at 0.7559 0.4862 0.0648; neighbours 3 O at 1.25–1.30 Å
C ×1 at 0.2606 0.9971 0.0647; neighbours 3 O at 1.25–1.30 Å
C ×1 at 0.7491 0.0105 0.9247; neighbours 3 O at 1.25–1.30 Å
C ×1 at 0.2352 0.5176 0.9410; neighbours 3 O at 1.26–1.29 Å
O ×1 at 0.7808 0.0543 0.0511; neighbours 1 C at 1.25 Å, 3 Na at 2.35–2.52 Å
O ×1 at 0.2320 0.5563 0.0783; neighbours 1 C at 1.26 Å, 3 Na at 2.25–2.51 Å
O ×1 at 0.6564 0.6121 0.1240; neighbours 1 C at 1.30 Å, 1 Fe at 2.11 Å, 2 Na at 2.32–2.43 Å
O ×1 at 0.1679 0.1237 0.1283; neighbours 1 C at 1.30 Å, 1 Fe at 2.09 Å, 2 Na at 2.31–2.45 Å
O ×1 at 0.8701 0.4070 0.1553; neighbours 1 C at 1.30 Å, 1 Fe at 2.08 Å, 2 Na at 2.30–2.51 Å
O ×1 at 0.3771 0.9121 0.1500; neighbours 1 C at 1.30 Å, 1 Fe at 2.13 Å, 2 Na at 2.35–2.47 Å
O ×1 at 0.3952 0.1811 0.3281; neighbours 1 P at 1.54 Å, 1 Fe at 1.98 Å, 2 Na at 2.42–2.57 Å
O ×1 at 0.9136 0.6606 0.3243; neighbours 1 P at 1.53 Å, 1 Fe at 1.98 Å, 2 Na at 2.37–2.65 Å
O ×1 at 0.5771 0.3758 0.3256; neighbours 1 P at 1.54 Å, 1 Fe at 2.03 Å, 2 Na at 2.48–2.62 Å
O ×1 at 0.1069 0.8511 0.3156; neighbours 1 P at 1.53 Å, 1 Fe at 2.02 Å, 2 Na at 2.44–2.62 Å
O ×1 at 0.5641 0.6906 0.4246; neighbours 1 P at 1.52 Å, 1 Fe at 1.93 Å, 1 Na at 2.31 Å
O ×1 at 0.0733 0.1918 0.4357; neighbours 1 P at 1.53 Å, 1 Fe at 1.94 Å, 1 Na at 2.27 Å
O ×1 at 0.6600 0.0969 0.4728; neighbours 1 P at 1.53 Å, 1 Fe at 1.91 Å
O ×1 at 0.1710 0.5809 0.4693; neighbours 1 P at 1.55 Å, 1 Fe at 1.96 Å, 2 Na at 2.59–2.67 Å
O ×1 at 0.8282 0.3977 0.5290; neighbours 1 P at 1.54 Å, 1 Fe at 1.95 Å, 1 Na at 2.46 Å
O ×1 at 0.3289 0.8983 0.5297; neighbours 1 P at 1.54 Å, 1 Fe at 1.93 Å, 1 Na at 2.43 Å
O ×1 at 0.9426 0.8082 0.5640; neighbours 1 P at 1.52 Å, 1 Fe at 1.96 Å, 1 Na at 2.36 Å
O ×1 at 0.4296 0.3077 0.5766; neighbours 1 P at 1.53 Å, 1 Fe at 1.93 Å, 1 Na at 2.34 Å
O ×1 at 0.9122 0.1233 0.6785; neighbours 1 P at 1.53 Å, 1 Fe at 2.07 Å, 3 Na at 2.44–2.89 Å
O ×1 at 0.5961 0.8218 0.6688; neighbours 1 P at 1.53 Å, 1 Fe at 1.93 Å, 1 Na at 2.28 Å
O ×1 at 0.4137 0.6242 0.6756; neighbours 1 P at 1.53 Å, 1 Fe at 2.08 Å, 3 Na at 2.42–2.91 Å
O ×1 at 0.0845 0.3285 0.6838; neighbours 1 P at 1.53 Å, 1 Fe at 1.94 Å, 1 Na at 2.48 Å
O ×1 at 0.6300 0.0932 0.8408; neighbours 1 C at 1.30 Å, 1 Fe at 2.14 Å, 3 Na at 2.41–2.90 Å
O ×1 at 0.1333 0.6023 0.8434; neighbours 1 C at 1.29 Å, 1 Fe at 2.06 Å, 2 Na at 2.35–2.80 Å
O ×1 at 0.3382 0.3911 0.8886; neighbours 1 C at 1.29 Å, 1 Fe at 2.14 Å, 2 Na at 2.42–2.57 Å
O ×1 at 0.8356 0.8775 0.8647; neighbours 1 C at 1.30 Å, 1 Fe at 2.08 Å, 3 Na at 2.33–2.82 Å
O ×1 at 0.7400 0.4414 0.9346; neighbours 1 C at 1.25 Å, 4 Na at 2.21–2.97 Å
O ×1 at 0.2365 0.9564 0.9345; neighbours 1 C at 1.25 Å, 4 Na at 2.23–2.92 Å
Volume 144.9 Å³ per formula unit, formation energy -25.45 eV per formula unit

Tm2Ti2O7
Space group Fd-3m (No. 227), 88 atoms in the conventional cell, origin choice 2
Cell: a = 10.000 Å
Tm ×16 at 0.2500 0.0000 0.7500; neighbours 8 O at 2.16–2.44 Å
Ti ×16 at 0.5000 0.0000 0.5000; neighbours 6 O at 1.95 Å
O ×48 at 0.6684 0.8750 0.8750; neighbours 2 Ti at 1.95 Å, 2 Tm at 2.44 Å
O ×8 at 0.1250 0.1250 0.6250; neighbours 4 Tm at 2.16 Å
Volume 125.0 Å³ per formula unit, formation energy -40.13 eV per formula unit
Same arrangement of atoms: La2Ce2O7, Y2Ru2O7, Ni2Al2O7, Y2Pt2O7

Nb6Co7
Space group P1 (No. 1), 13 atoms in the conventional cell
Cell: a = 4.764 Å, b = 4.784 Å, c = 9.494 Å, α = 77.96 °, β = 87.99 °, γ = 61.12 °
Nb ×1 at 0.3601 0.3730 0.4268; neighbours 13 Nb at 2.80–3.44 Å, 3 Co at 3.09–3.28 Å
Nb ×1 at 0.0706 0.9368 0.6399; neighbours 3 Co at 2.44–2.71 Å, 10 Nb at 2.61–3.44 Å
Nb ×1 at 0.6603 0.7886 0.2691; neighbours 7 Co at 2.44–2.89 Å, 7 Nb at 2.87–3.16 Å
Nb ×1 at 0.7231 0.6301 0.5791; neighbours 3 Co at 2.80–3.19 Å, 13 Nb at 2.82–3.46 Å
Nb ×1 at 0.4187 0.2132 0.7398; neighbours 7 Co at 2.52–2.85 Å, 7 Nb at 2.86–3.16 Å
Nb ×1 at 0.0160 0.0764 0.3581; neighbours 3 Co at 2.56–2.69 Å, 10 Nb at 2.61–3.46 Å
Co ×1 at 0.6384 0.3550 0.1276; neighbours 9 Co at 2.35–3.30 Å, 4 Nb at 2.56–3.09 Å
Co ×1 at 0.1425 0.8354 0.1244; neighbours 9 Co at 2.28–3.28 Å, 4 Nb at 2.63–3.09 Å
Co ×1 at 0.9469 0.1568 0.8885; neighbours 9 Co at 2.29–2.82 Å, 4 Nb at 2.71–3.16 Å
Co ×1 at 0.9136 0.6619 0.8481; neighbours 9 Co at 2.29–3.34 Å, 4 Nb at 2.44–2.80 Å
Co ×1 at 0.5622 0.9705 0.0068; neighbours 12 Co at 2.37–3.34 Å, 2 Nb at 2.44–2.52 Å
Co ×1 at 0.1217 0.3770 0.1066; neighbours 9 Co at 2.28–2.89 Å, 4 Nb at 2.69–3.28 Å
Co ×1 at 0.4260 0.6253 0.8851; neighbours 9 Co at 2.38–2.89 Å, 4 Nb at 2.63–3.19 Å
Volume 184.8 Å³ per formula unit, formation energy 0.75 eV per formula unit

K4PbO4
Space group P-1 (No. 2), 18 atoms in the conventional cell
Cell: a = 6.540 Å, b = 6.541 Å, c = 9.804 Å, α = 71.63 °, β = 79.64 °, γ = 67.58 °
K ×2 at 0.2484 0.5859 0.6739; neighbours 5 O at 2.68–3.22 Å
K ×2 at 0.7278 0.9568 0.1121; neighbours 5 O at 2.72–2.88 Å
K ×2 at 0.7728 0.5141 0.9370; neighbours 5 O at 2.60–2.80 Å
K ×2 at 0.7467 0.7605 0.5233; neighbours 4 O at 2.62–2.66 Å
Pb ×2 at 0.7813 0.1528 0.7454; neighbours 4 O at 2.05–2.07 Å
O ×2 at 0.6292 0.1598 0.5770; neighbours 1 Pb at 2.05 Å, 4 K at 2.62–3.22 Å
O ×2 at 0.9749 0.3577 0.6939; neighbours 1 Pb at 2.07 Å, 5 K at 2.65–2.80 Å
O ×2 at 0.5257 0.2969 0.8833; neighbours 1 Pb at 2.07 Å, 5 K at 2.60–2.74 Å
O ×2 at 0.9780 0.8312 0.8592; neighbours 1 Pb at 2.07 Å, 5 K at 2.70–2.88 Å
Volume 183.6 Å³ per formula unit, formation energy -13.05 eV per formula unit

Crystal structures (±1.2 kcal/mol per atom)

### TmRh3B
Space group Pm-3m (No. 221), 5 atoms in the conventional cell
Cell: a = 4.138 Å
Tm ×1 at 0.0000 0.0000 0.0000
B ×1 at 0.5000 0.5000 0.5000
Rh ×3 at 0.0000 0.5000 0.5000
Volume 70.9 Å³ per formula unit, formation energy -91 kcal/mol

---

### CaMgHg2
Space group Fm-3m (No. 225), 16 atoms in the conventional cell
Cell: a = 7.147 Å
Ca ×4 at 0.0000 0.0000 0.0000
Mg ×4 at 0.5000 0.5000 0.5000
Hg ×8 at 0.7500 0.7500 0.7500
Volume 91.3 Å³ per formula unit, formation energy -44 kcal/mol

---

### Zr2Sb
Space group I4/mmm (No. 139), 12 atoms in the conventional cell
Cell: a = 4.104 Å, c = 15.755 Å
Zr ×4 at 0.5000 0.0000 0.0000
Zr ×4 at 0.5000 0.5000 0.8232
Sb ×4 at 0.5000 0.5000 0.6385
Volume 66.3 Å³ per formula unit, formation energy -54 kcal/mol